Relaxed crystal structures (computed, machine-learned potential, ±1.2 kcal/mol per atom)

NaInZrSiS2O12
Space group Cc (No. 9), 216 atoms in the conventional cell
Cell: a = 15.219 Å, b = 8.758 Å, c = 22.964 Å, β = 90.17 °
Na ×4; neighbours 5 O at 2.30–2.69 Å
Na ×4; neighbours 6 O at 2.25–3.04 Å
Na ×4; neighbours 5 O at 2.26–2.77 Å
Zr ×4; neighbours 6 O at 1.91–2.22 Å
Zr ×4; neighbours 6 O at 1.91–2.26 Å
Zr ×4; neighbours 6 O at 1.98–2.18 Å
In ×4; neighbours 6 O at 1.97–2.28 Å
In ×4; neighbours 6 O at 2.00–2.21 Å
In ×4; neighbours 6 O at 1.96–2.25 Å
Si ×4; neighbours 4 O at 1.59–1.64 Å
Si ×4; neighbours 4 O at 1.60–1.65 Å
Si ×4; neighbours 4 O at 1.58–1.66 Å
S ×4; neighbours 4 O at 1.45–1.48 Å
S ×4; neighbours 4 O at 1.45–1.49 Å
S ×4; neighbours 4 O at 1.45–1.48 Å
S ×4; neighbours 4 O at 1.45–1.49 Å
S ×4; neighbours 4 O at 1.45–1.48 Å
S ×4; neighbours 4 O at 1.46–1.48 Å
O ×4; neighbours 1 Si at 1.63 Å, 1 Zr at 1.91 Å
O ×4; neighbours 1 S at 1.47 Å, 1 Zr at 2.22 Å
O ×4; neighbours 1 S at 1.48 Å, 1 Zr at 2.15 Å
O ×4; neighbours 1 Si at 1.59 Å, 1 In at 1.97 Å
O ×4; neighbours 1 S at 1.45 Å, 1 In at 2.18 Å
O ×4; neighbours 1 S at 1.45 Å, 1 In at 2.14 Å
O ×4; neighbours 1 S at 1.48 Å, 1 Zr at 2.14 Å
O ×4; neighbours 1 Si at 1.65 Å, 1 Zr at 1.91 Å
O ×4; neighbours 1 S at 1.47 Å, 1 Zr at 2.21 Å
O ×4; neighbours 1 S at 1.45 Å, 1 In at 2.17 Å
O ×4; neighbours 1 S at 1.46 Å, 1 In at 2.15 Å
O ×4; neighbours 1 Si at 1.60 Å, 1 In at 2.00 Å, 1 Na at 2.36 Å
O ×4; neighbours 1 S at 1.48 Å, 1 Zr at 2.10 Å
O ×4; neighbours 1 Si at 1.64 Å, 1 Zr at 1.98 Å, 1 Na at 2.69 Å
O ×4; neighbours 1 S at 1.48 Å, 1 Zr at 2.10 Å
O ×4; neighbours 1 S at 1.46 Å, 1 In at 2.22 Å
O ×4; neighbours 1 S at 1.46 Å, 1 In at 2.20 Å
O ×4; neighbours 1 Si at 1.58 Å, 1 In at 1.96 Å
O ×4; neighbours 1 S at 1.48 Å, 1 Zr at 2.14 Å
O ×4; neighbours 1 S at 1.46 Å, 1 Zr at 2.17 Å
O ×4; neighbours 1 Si at 1.66 Å, 1 Zr at 1.96 Å, 1 Na at 2.33 Å
O ×4; neighbours 1 S at 1.46 Å, 1 In at 2.28 Å, 1 Na at 2.43 Å
O ×4; neighbours 1 Si at 1.60 Å, 1 In at 1.99 Å, 1 Na at 2.30 Å
O ×4; neighbours 1 S at 1.45 Å, 1 In at 2.19 Å
O ×4; neighbours 1 Si at 1.64 Å, 1 Zr at 1.96 Å, 1 Na at 2.36 Å
O ×4; neighbours 1 S at 1.49 Å, 1 Zr at 2.15 Å, 1 Na at 2.71 Å
O ×4; neighbours 1 S at 1.48 Å, 1 Zr at 2.26 Å, 1 Na at 2.47 Å
O ×4; neighbours 1 S at 1.45 Å, 1 In at 2.21 Å, 1 Na at 3.04 Å
O ×4; neighbours 1 Si at 1.60 Å, 1 In at 2.02 Å, 1 Na at 2.25 Å
O ×4; neighbours 1 S at 1.46 Å, 1 In at 2.20 Å, 1 Na at 2.62 Å
O ×4; neighbours 1 S at 1.48 Å, 1 Zr at 2.13 Å
O ×4; neighbours 1 S at 1.49 Å, 1 Zr at 2.18 Å, 1 Na at 2.59 Å
O ×4; neighbours 1 Si at 1.63 Å, 1 Zr at 2.01 Å, 1 Na at 2.35 Å
O ×4; neighbours 1 Si at 1.60 Å, 1 In at 1.99 Å, 1 Na at 2.26 Å
O ×4; neighbours 1 S at 1.47 Å, 1 In at 2.25 Å, 1 Na at 2.50 Å
O ×4; neighbours 1 S at 1.46 Å, 1 In at 2.25 Å, 1 Na at 2.77 Å
Volume 255.1 Å³ per formula unit, formation energy −959 kcal/mol

---

K3FeMo4O15
Space group C2/c (No. 15), 184 atoms in the conventional cell
Cell: a = 32.664 Å, b = 5.697 Å, c = 15.655 Å, β = 91.08 °
K ×8; neighbours 9 O at 2.69–3.54 Å
K ×8; neighbours 10 O at 2.68–3.53 Å
K ×8; neighbours 10 O at 2.69–3.47 Å
Fe ×8; neighbours 6 O at 1.97–2.02 Å
Mo ×8; neighbours 4 O at 1.73–1.81 Å
Mo ×8; neighbours 5 O at 1.73–2.67 Å
Mo ×8; neighbours 4 O at 1.72–1.86 Å
Mo ×8; neighbours 4 O at 1.72–1.80 Å
O ×8; neighbours 1 Mo at 1.79 Å, 1 Fe at 2.02 Å, 2 K at 2.69–3.18 Å
O ×8; neighbours 1 Mo at 1.73 Å, 2 K at 2.89–3.17 Å
O ×8; neighbours 1 Mo at 1.73 Å, 3 K at 2.81–3.53 Å
O ×8; neighbours 1 Mo at 1.80 Å, 1 Fe at 1.99 Å, 1 K at 3.17 Å
O ×8; neighbours 1 Mo at 1.72 Å, 2 K at 2.71–3.02 Å
O ×8; neighbours 1 Mo at 1.77 Å, 1 Fe at 1.98 Å, 1 K at 3.08 Å
O ×8; neighbours 1 Mo at 1.81 Å, 1 Fe at 1.97 Å, 1 K at 2.76 Å
O ×8; neighbours 1 Mo at 1.77 Å, 1 Fe at 1.99 Å
O ×8; neighbours 2 Mo at 1.74–2.67 Å, 1 K at 2.69 Å
O ×8; neighbours 1 Mo at 1.80 Å, 1 Fe at 2.02 Å, 2 K at 2.97–3.00 Å
O ×8; neighbours 1 Mo at 1.72 Å, 3 K at 2.78–2.91 Å
O ×8; neighbours 1 Mo at 1.74 Å, 3 K at 2.75–2.89 Å
O ×8; neighbours 1 Mo at 1.73 Å, 3 K at 2.68–3.54 Å
O ×8; neighbours 2 Mo at 1.86–1.92 Å, 2 K at 2.96–3.47 Å
O ×8; neighbours 1 Mo at 1.72 Å, 3 K at 2.78–2.97 Å
Volume 364.1 Å³ per formula unit, formation energy −1101 kcal/mol

---

CsSnF3
Space group R3c (No. 161), 30 atoms in the conventional cell
Cell: a = 7.083 Å, c = 15.466 Å
Cs ×6; neighbours 9 F at 3.00–3.66 Å
Sn ×6; neighbours 3 F at 2.05 Å
F ×18; neighbours 1 Sn at 2.05 Å, 3 Cs at 3.00–3.66 Å
Volume 112.0 Å³ per formula unit, formation energy −306 kcal/mol

---

BaSr7Co6Cu2O24
Space group Pm (No. 6), 40 atoms in the conventional cell
Cell: a = 7.609 Å, b = 7.738 Å, c = 7.691 Å, β = 90.05 °
Ba ×1; neighbours 12 O at 2.73–2.80 Å
Sr ×1; neighbours 12 O at 2.66–2.77 Å
Sr ×1; neighbours 12 O at 2.62–2.75 Å
Sr ×1; neighbours 12 O at 2.68–2.77 Å
Sr ×1; neighbours 12 O at 2.61–2.76 Å
Sr ×1; neighbours 12 O at 2.64–2.78 Å
Sr ×1; neighbours 12 O at 2.68–2.77 Å
Sr ×1; neighbours 12 O at 2.65–2.76 Å
Co ×2; neighbours 6 O at 1.77–2.07 Å
Co ×2; neighbours 6 O at 1.80–1.94 Å
Co ×2; neighbours 6 O at 1.79–2.02 Å
Cu ×2; neighbours 6 O at 1.91–2.03 Å
O ×2; neighbours 1 Cu at 1.92 Å, 1 Co at 1.94 Å, 3 Sr at 2.62–2.69 Å, 1 Ba at 2.76 Å
O ×2; neighbours 2 Co at 1.80–2.07 Å, 3 Sr at 2.72–2.77 Å, 1 Ba at 2.77 Å
O ×2; neighbours 1 Cu at 1.91 Å, 1 Co at 1.92 Å, 4 Sr at 2.68 Å
O ×2; neighbours 2 Co at 1.79–2.03 Å, 4 Sr at 2.73–2.77 Å
O ×2; neighbours 1 Co at 1.77 Å, 1 Cu at 2.02 Å, 4 Sr at 2.71–2.74 Å
O ×2; neighbours 1 Co at 1.78 Å, 1 Cu at 2.03 Å, 3 Sr at 2.69–2.73 Å, 1 Ba at 2.77 Å
O ×2; neighbours 2 Co at 1.80–1.99 Å, 4 Sr at 2.70–2.77 Å
O ×2; neighbours 2 Co at 1.80–2.02 Å, 3 Sr at 2.72–2.74 Å, 1 Ba at 2.75 Å
O ×1; neighbours 2 Cu at 1.94 Å, 3 Sr at 2.61–2.68 Å, 1 Ba at 2.73 Å
O ×1; neighbours 2 Cu at 1.93 Å, 4 Sr at 2.64–2.68 Å
O ×1; neighbours 2 Co at 1.94 Å, 3 Sr at 2.67–2.76 Å, 1 Ba at 2.78 Å
O ×1; neighbours 2 Co at 1.93 Å, 4 Sr at 2.70–2.76 Å
O ×1; neighbours 2 Co at 1.94 Å, 3 Sr at 2.63–2.69 Å, 1 Ba at 2.74 Å
O ×1; neighbours 2 Co at 1.93 Å, 4 Sr at 2.65–2.71 Å
O ×1; neighbours 2 Co at 1.95 Å, 3 Sr at 2.67–2.76 Å, 1 Ba at 2.80 Å
O ×1; neighbours 2 Co at 1.92 Å, 4 Sr at 2.72–2.78 Å
Volume 452.9 Å³ per formula unit, formation energy −1653 kcal/mol

---

BaV6O11
Space group Cmcm (No. 63), 72 atoms in the conventional cell
Cell: a = 5.809 Å, b = 10.042 Å, c = 13.200 Å
Ba ×4; neighbours 12 O at 2.78–2.91 Å
V ×4; neighbours 5 O at 1.85–2.16 Å
V ×8; neighbours 6 O at 1.95–2.03 Å, 1 V at 2.72 Å
V ×8; neighbours 6 O at 1.92–2.01 Å
V ×4; neighbours 6 O at 1.96–2.05 Å
O ×8; neighbours 4 V at 2.01–2.16 Å
O ×8; neighbours 3 V at 1.85–2.03 Å, 2 Ba at 2.90 Å
O ×4; neighbours 3 V at 1.85–2.02 Å, 2 Ba at 2.91 Å
O ×16; neighbours 3 V at 1.92–1.97 Å, 1 Ba at 2.78 Å
O ×8; neighbours 3 V at 1.95 Å, 1 Ba at 2.78 Å
Volume 192.5 Å³ per formula unit, formation energy −1113 kcal/mol

---

K6H18Sb2S8O9
Space group P2_1 (No. 4), 86 atoms in the conventional cell
Cell: a = 9.139 Å, b = 10.974 Å, c = 13.320 Å, β = 91.01 °
K ×2; neighbours 3 H at 2.54–2.89 Å, 6 O at 2.71–3.17 Å, 1 S at 3.28 Å
K ×2; neighbours 4 O at 2.75–3.06 Å, 3 S at 3.24–3.51 Å
K ×2; neighbours 2 H at 2.76–2.83 Å, 4 O at 2.79–3.54 Å, 4 S at 3.23–4.02 Å
K ×2; neighbours 2 O at 2.82–2.88 Å, 6 S at 3.12–3.90 Å
K ×2; neighbours 4 O at 2.56–2.85 Å, 2 H at 2.67–2.79 Å, 3 S at 3.14–3.98 Å
K ×2; neighbours 4 O at 2.49–3.10 Å, 3 H at 2.53–2.70 Å, 2 S at 3.23–3.29 Å
Sb ×2; neighbours 2 H at 1.70 Å, 1 O at 2.13 Å, 1 S at 2.81 Å
Sb ×2; neighbours 1 O at 2.03 Å, 3 S at 2.41–2.72 Å
H ×2; neighbours 2 K at 2.61–2.67 Å
H ×2; neighbours 1 O at 0.98 Å
H ×2; neighbours 1 S at 1.34 Å
H ×2; neighbours 1 O at 0.98 Å
H ×2; neighbours 2 K at 2.83 Å
H ×2; neighbours 1 S at 1.34 Å
H ×2; neighbours 1 S at 1.37 Å
H ×2; neighbours 1 Sb at 1.70 Å, 1 K at 2.53 Å
H ×2; neighbours 2 K at 2.54–2.76 Å
H ×2; neighbours 1 O at 0.97 Å
H ×2; neighbours 1 Sb at 1.70 Å
H ×2; neighbours 1 O at 0.99 Å
H ×2; neighbours 3 K at 2.70–2.89 Å
H ×2; neighbours 1 O at 0.98 Å
H ×2; neighbours 1 O at 0.97 Å
H ×2; neighbours 1 O at 0.97 Å
H ×2; neighbours 1 O at 0.97 Å
H ×2; neighbours 1 O at 0.99 Å
S ×2; neighbours 1 S at 2.02 Å, 4 K at 3.23–4.02 Å
S ×2; neighbours 1 Sb at 2.41 Å, 2 K at 3.29–3.34 Å
S ×2; neighbours 1 H at 1.37 Å, 1 O at 1.53 Å, 1 S at 2.02 Å
S ×2; neighbours 1 H at 1.34 Å, 1 Sb at 2.69 Å, 3 K at 3.27–3.98 Å
S ×2; neighbours 1 S at 2.06 Å, 1 Sb at 2.72 Å, 2 K at 3.24–3.31 Å
S ×2; neighbours 1 H at 1.34 Å, 4 K at 3.14–3.51 Å
S ×2; neighbours 1 S at 2.08 Å, 1 Sb at 2.81 Å, 2 K at 3.12–3.23 Å
S ×2; neighbours 2 S at 2.06–2.08 Å, 2 K at 3.35–3.90 Å
O ×2; neighbours 1 H at 0.97 Å, 1 O at 1.49 Å, 3 K at 2.62–3.54 Å
O ×2; neighbours 1 S at 1.53 Å, 3 K at 2.73–2.77 Å
O ×2; neighbours 1 O at 1.49 Å, 4 K at 2.49–2.96 Å
O ×2; neighbours 2 H at 0.97 Å, 2 K at 2.85–3.06 Å
O ×2; neighbours 2 H at 0.98 Å, 2 K at 2.79 Å
O ×2; neighbours 1 H at 0.99 Å, 1 O at 1.45 Å, 2 K at 2.82–3.17 Å
O ×2; neighbours 1 H at 0.97 Å, 1 Sb at 2.03 Å, 3 K at 2.72–2.94 Å
O ×2; neighbours 1 H at 0.97 Å, 1 Sb at 2.13 Å, 3 K at 2.79–2.88 Å
O ×2; neighbours 1 H at 0.98 Å, 1 O at 1.45 Å, 2 K at 2.74–3.10 Å
Volume 667.8 Å³ per formula unit, formation energy −736 kcal/mol


Relaxed crystal structures (±0.03 eV per atom)

### SmY3O6
Space group P1 (No. 1), 40 atoms in the conventional cell
Cell: a = 9.212 Å, b = 9.224 Å, c = 9.224 Å, α = 109.47 °, β = 109.45 °, γ = 109.43 °
Sm ×1 at 0.0002 0.5014 0.0005; neighbours 6 O at 2.32–2.34 Å
Sm ×1 at 0.0005 1.0000 0.4976; neighbours 6 O at 2.32 Å
Sm ×1 at 0.4996 0.4971 0.4996; neighbours 6 O at 2.32–2.33 Å
Sm ×1 at 0.7481 0.0296 0.7800; neighbours 6 O at 2.28–2.39 Å
Y ×1 at 0.4997 0.0002 0.0011; neighbours 6 O at 2.27–2.29 Å
Y ×1 at 0.2518 0.9688 0.2184; neighbours 6 O at 2.24–2.35 Å
Y ×1 at 0.5302 0.7805 0.2465; neighbours 6 O at 2.24–2.35 Å
Y ×1 at 0.9709 0.7188 0.7503; neighbours 6 O at 2.24–2.35 Å
Y ×1 at 0.2824 0.2488 0.0318; neighbours 6 O at 2.24–2.34 Å
Y ×1 at 0.7810 0.2501 0.5288; neighbours 6 O at 2.23–2.35 Å
Y ×1 at 0.7495 0.5304 0.2809; neighbours 6 O at 2.24–2.34 Å
Y ×1 at 0.2504 0.4698 0.7193; neighbours 6 O at 2.24–2.33 Å
Y ×1 at 0.2186 0.7502 0.4696; neighbours 6 O at 2.24–2.35 Å
Y ×1 at 0.7180 0.7502 0.9690; neighbours 6 O at 2.23–2.35 Å
Y ×1 at 0.0311 0.2821 0.2507; neighbours 6 O at 2.24–2.34 Å
Y ×1 at 0.4677 0.2185 0.7522; neighbours 6 O at 2.25–2.34 Å
O ×1 at 0.7325 0.4586 0.4878; neighbours 3 Y at 2.23–2.35 Å, 1 Sm at 2.32 Å
O ×1 at 0.5312 0.0426 0.2693; neighbours 4 Y at 2.24–2.35 Å
O ×1 at 0.7704 0.0308 0.0460; neighbours 3 Y at 2.25–2.29 Å, 1 Sm at 2.39 Å
O ×1 at 0.2744 0.7327 0.2442; neighbours 3 Y at 2.24–2.34 Å, 1 Sm at 2.33 Å
O ×1 at 0.9903 0.2334 0.4597; neighbours 3 Y at 2.24–2.33 Å, 1 Sm at 2.32 Å
O ×1 at 0.4879 0.5293 0.2561; neighbours 3 Y at 2.26–2.34 Å, 1 Sm at 2.33 Å
O ×1 at 0.9715 0.7453 0.0130; neighbours 3 Y at 2.25–2.35 Å, 1 Sm at 2.32 Å
O ×1 at 0.7673 0.7547 0.2247; neighbours 3 Y at 2.23–2.34 Å, 1 Sm at 2.33 Å
O ×1 at 0.5429 0.2699 0.0323; neighbours 4 Y at 2.24–2.34 Å
O ×1 at 0.7555 0.9877 0.5243; neighbours 2 Y at 2.25–2.34 Å, 2 Sm at 2.29–2.32 Å
O ×1 at 0.0414 0.5115 0.7684; neighbours 3 Y at 2.24–2.35 Å, 1 Sm at 2.32 Å
O ×1 at 0.2558 0.2251 0.2677; neighbours 3 Y at 2.24–2.34 Å, 1 Sm at 2.32 Å
O ×1 at 0.4568 0.7303 0.9680; neighbours 4 Y at 2.24–2.35 Å
O ×1 at 0.9590 0.4892 0.2322; neighbours 3 Y at 2.24–2.34 Å, 1 Sm at 2.32 Å
O ×1 at 0.2455 0.0128 0.4708; neighbours 3 Y at 2.25–2.35 Å, 1 Sm at 2.32 Å
O ×1 at 0.7434 0.7690 0.7319; neighbours 2 Y at 2.26–2.33 Å, 2 Sm at 2.28–2.32 Å
O ×1 at 0.0330 0.2604 0.9920; neighbours 2 Y at 2.25–2.33 Å, 2 Sm at 2.31 Å
O ×1 at 0.2311 0.2430 0.7740; neighbours 3 Y at 2.24–2.33 Å, 1 Sm at 2.33 Å
O ×1 at 0.0109 0.7688 0.5409; neighbours 3 Y at 2.24–2.34 Å, 1 Sm at 2.32 Å
O ×1 at 0.5111 0.4702 0.7451; neighbours 3 Y at 2.25–2.33 Å, 1 Sm at 2.33 Å
O ×1 at 0.7247 0.2702 0.7541; neighbours 2 Y at 2.25–2.27 Å, 2 Sm at 2.34–2.38 Å
O ×1 at 0.2302 0.9686 0.9577; neighbours 4 Y at 2.24–2.35 Å
O ×1 at 0.2693 0.5419 0.5117; neighbours 3 Y at 2.24–2.34 Å, 1 Sm at 2.32 Å
O ×1 at 0.4641 0.9576 0.7318; neighbours 3 Y at 2.24–2.34 Å, 1 Sm at 2.31 Å
Volume 150.9 Å³ per formula unit, formation energy −39.29 eV per formula unit

### BaSrCe2O6
Space group P2_1/m (No. 11), 20 atoms in the conventional cell
Cell: a = 6.096 Å, b = 8.658 Å, c = 6.166 Å, β = 90.14 °
Ba ×2 at 0.9927 0.7500 0.0338; neighbours 10 O at 2.65–3.53 Å
Sr ×2 at 0.4901 0.2500 0.4618; neighbours 8 O at 2.52–3.12 Å
Ce ×2 at 0.0000 0.0000 0.5000; neighbours 6 O at 2.23–2.25 Å
Ce ×2 at 0.5000 0.0000 0.0000; neighbours 6 O at 2.22–2.26 Å
O ×2 at 0.5805 0.2500 0.0483; neighbours 2 Ce at 2.24 Å, 1 Sr at 2.61 Å, 2 Ba at 2.65–3.53 Å
O ×2 at 0.1004 0.7500 0.4863; neighbours 2 Ce at 2.25 Å, 1 Sr at 2.52 Å, 2 Ba at 2.86–3.44 Å
O ×4 at 0.7909 0.9586 0.7910; neighbours 2 Ce at 2.22 Å, 2 Ba at 2.65–3.04 Å, 1 Sr at 2.94 Å
O ×4 at 0.2950 0.0554 0.7045; neighbours 2 Ce at 2.25 Å, 2 Sr at 2.55–3.12 Å, 1 Ba at 2.92 Å
Volume 162.7 Å³ per formula unit, formation energy −34.96 eV per formula unit

### NiP2S6
Space group C2 (No. 5), 18 atoms in the conventional cell
Cell: a = 5.707 Å, b = 9.877 Å, c = 6.548 Å, β = 106.49 °
Ni ×2 at 0.5000 0.1668 0.0000; neighbours 6 S at 2.32 Å
P ×4 at 0.9441 0.0000 0.8300; neighbours 3 S at 2.03 Å, 1 P at 2.13 Å
S ×4 at 0.7299 0.1668 0.7583; neighbours 1 P at 2.03 Å, 1 Ni at 2.32 Å
S ×4 at 0.7332 0.0122 0.2423; neighbours 1 P at 2.03 Å, 1 Ni at 2.33 Å
S ×4 at 0.7674 0.8209 0.7544; neighbours 1 P at 2.03 Å, 1 Ni at 2.33 Å
Volume 176.9 Å³ per formula unit, formation energy −1.73 eV per formula unit

### K2SrNiN6O12
Space group Fm-3 (No. 202), 88 atoms in the conventional cell
Cell: a = 10.406 Å
K ×8 at 0.2500 0.7500 0.2500; neighbours 12 O at 3.02 Å
Sr ×4 at 0.0000 0.0000 0.5000; neighbours 12 O at 2.70 Å
Ni ×4 at 0.5000 0.0000 0.5000; neighbours 6 N at 2.07 Å
N ×24 at 0.3013 0.0000 0.5000; neighbours 2 O at 1.25 Å, 1 Ni at 2.07 Å
O ×48 at 0.0000 0.1022 0.2612; neighbours 1 N at 1.25 Å, 1 Sr at 2.70 Å, 2 K at 3.02 Å
Volume 281.7 Å³ per formula unit, formation energy −20.21 eV per formula unit